Relaxed crystal structure (computed, ±0.05 eV/atom)

### EuAu2Sn
Space group Fm-3m (No. 225), 16 atoms in the conventional cell
Cell: a = 7.051 Å
Eu ×4 at 0.0000 0.5000 0.0000
Sn ×4 at 0.5000 0.5000 0.0000
Au ×8 at 0.2500 0.2500 0.7500
Volume 87.6 Å³ per formula unit, formation energy −0.527 eV/atom

---

Relaxed crystal structures (±5 kJ/mol per atom)

### Li3VN2
Space group Ia-3 (No. 206), 96 atoms in the conventional cell
Cell: a = 9.548 Å
Li ×48 at 0.8706 0.9019 0.3620
V ×16 at 0.6336 0.3664 0.8664
N ×8 at 0.7500 0.2500 0.7500
N ×24 at 0.7500 0.4745 0.0000
Volume 54.4 Å³ per formula unit, formation energy −385 kJ/mol

### LaRhO3
Space group Pnma (No. 62), 20 atoms in the conventional cell
Cell: a = 5.717 Å, b = 7.862 Å, c = 5.484 Å
La ×4 at 0.5625 0.7500 0.4845
Rh ×4 at 0.0000 0.5000 0.5000
O ×8 at 0.2002 0.4514 0.8048
O ×4 at 0.0219 0.2500 0.4045
Volume 61.6 Å³ per formula unit, formation energy −1153 kJ/mol